# Polymorphs of WNiP2 (computed, from a machine-learned potential, ±7 meV/atom)

a) P6_3/mmc, 53.9 Å³ per formula unit, energy above the lowest 215 meV/atom
   Ni: 6 P at 2.30 Å, 2 W at 2.78 Å
   P: 3 Ni at 2.30 Å, 3 W at 2.47 Å, 1 P at 2.49 Å
   W: 6 P at 2.47 Å, 2 Ni at 2.78 Å, 6 W at 3.35 Å
b) P6_3/mmc, 53.6 Å³ per formula unit, energy above the lowest 0 meV/atom
   Ni: 6 P at 2.30 Å, 2 W at 2.80 Å
   P: 3 Ni at 2.30 Å, 3 W at 2.46 Å
   W: 6 P at 2.46 Å, 2 Ni at 2.80 Å, 6 W at 3.32 Å

---

# Polymorphs of CaNiWO6 (±6 kJ/mol)

a) Pnn2, 136.3 Å³ per formula unit, energy above the lowest 89.5 kJ/mol; a = 4.976 Å, b = 5.474 Å, c = 10.012 Å
   Ca: 6 O at 2.32–2.39 Å
   Ni: 6 O at 1.88–1.95 Å, 2 W at 2.50 Å
   W: 6 O at 1.87–1.97 Å, 2 Ni at 2.50 Å
   O: 1 W at 1.87–1.97 Å, 1 Ni at 1.88–1.95 Å, 1 Ca at 2.32–2.39 Å
b) Pc, 100.3 Å³ per formula unit, energy above the lowest 0.0 kJ/mol; a = 5.164 Å, b = 5.284 Å, c = 8.975 Å, β = 125.0 °
   Ca: 10 O at 2.31–3.00 Å
   Ni: 6 O at 1.85–1.89 Å
   W: 6 O at 1.82–2.02 Å
   O: 1 Ni at 1.85–1.89 Å, 1 W at 1.82–2.02 Å, 1 to 2 Ca at 2.31–3.00 Å

---

# Polymorphs of Mg6WNi (±5 kJ/mol)

A) Pm, 149.1 Å³ per formula unit, energy above the lowest 0.0 kJ/mol
   Mg: 9 Mg at 2.91–3.20 Å, 2 W at 2.94–3.00 Å, 1 Ni at 3.08 Å
   Mg: 2 Ni at 2.68–3.26 Å, 9 Mg at 2.82–3.24 Å, 1 W at 3.01 Å
   Mg: 9 Mg at 2.82–3.42 Å, 2 Ni at 2.86 Å, 2 W at 3.04 Å
   Mg: 9 Mg at 2.77–3.42 Å, 2 Ni at 2.79 Å, 2 W at 2.97 Å
   Mg: 8 Mg at 2.76–3.19 Å, 2 Ni at 2.84 Å, 2 W at 2.91 Å
   Mg: 8 Mg at 2.76–3.10 Å, 2 W at 3.00 Å
   Ni: 1 W at 2.46 Å, 9 Mg at 2.68–3.26 Å
   W: 1 Ni at 2.46 Å, 11 Mg at 2.91–3.04 Å
B) Amm2, 147.6 Å³ per formula unit, energy above the lowest 13.5 kJ/mol
   Mg: 1 Ni at 2.72 Å, 8 Mg at 2.78–3.09 Å, 2 W at 2.95 Å
   Mg: 10 Mg at 2.89–3.09 Å, 2 Ni at 2.94 Å
   Mg: 8 Mg at 2.86–3.09 Å, 2 W at 2.89–3.21 Å, 2 Ni at 3.03 Å
   Mg: 10 Mg at 2.89–3.09 Å, 2 W at 2.93 Å
   Ni: 2 W at 2.67 Å, 8 Mg at 2.72–3.03 Å
   W: 2 Ni at 2.67 Å, 10 Mg at 2.89–3.21 Å

---

# Polymorphs of W2Ni3Si (±4 kJ/mol)

1) Amm2, 72.6 Å³ per formula unit, relative energy 47.7 kJ/mol
   Si: 4 Ni at 2.24–2.45 Å, 2 Si at 2.34–2.40 Å, 6 W at 2.71–2.79 Å
   Ni: 4 Si at 2.24–2.45 Å, 2 Ni at 2.38 Å, 6 W at 2.68–2.78 Å
   Ni: 6 Ni at 2.31–2.41 Å, 6 W at 2.70–2.73 Å
   Ni: 6 Ni at 2.31–2.38 Å, 6 W at 2.70–2.75 Å
   Ni: 2 Si at 2.26 Å, 4 Ni at 2.37–2.41 Å, 6 W at 2.70–2.80 Å
   W: 10 Ni at 2.68–2.80 Å, 2 Si at 2.75 Å, 4 W at 2.78–2.90 Å
   W: 8 Ni at 2.70–2.78 Å, 4 Si at 2.71–2.79 Å, 4 W at 2.84–2.90 Å

2) P6_3/mmc, 72.4 Å³ per formula unit, relative energy 0.0 kJ/mol
   Si: 6 Ni at 2.33 Å, 6 W at 2.77 Å
   Ni: 4 Ni at 2.32–2.40 Å, 2 Si at 2.33 Å, 6 W at 2.71–2.74 Å
   W: 9 Ni at 2.71–2.74 Å, 3 Si at 2.77 Å, 4 W at 2.79–2.89 Å

---

# Polymorphs of MgNiW2O8 (±8 kJ/mol)

1) P-1, 142.8 Å³ per formula unit, energy above the lowest 62.1 kJ/mol; a = 4.886 Å, b = 5.459 Å, c = 5.999 Å, α = 78.0 °, β = 85.1 °, γ = 65.8 °
   Mg: 6 O at 2.02–2.08 Å
   Ni: 6 O at 2.05–2.10 Å
   W: 5 O at 1.73–2.05 Å
   O: 1 to 2 W at 1.73–2.05 Å, 0 to 1 Mg at 2.02–2.08 Å, 0 to 1 Ni at 2.05–2.10 Å
2) P1, 133.6 Å³ per formula unit, energy above the lowest 0.0 kJ/mol; a = 4.890 Å, b = 5.688 Å, c = 5.735 Å, α = 69.6 °, β = 89.1 °, γ = 64.8 °
   Mg: 6 O at 1.97–2.38 Å
   Ni: 6 O at 2.02–2.18 Å
   W: 6 O at 1.74–2.27 Å
   O: 1 to 2 W at 1.74–2.27 Å, 0 to 1 Ni at 2.02–2.18 Å, 0 to 1 Mg at 1.97–2.38 Å

---

# Lowest-energy products of mixtures of solids, 0 K

WO2 + Re: no products of lower energy found
SiBr4 + LiBr: no products of lower energy found
Li2S + Pu: no products of lower energy found
TcCl4 + AgCl: no products of lower energy found
TcF4 + Th = Tc + ThF4   -11.75 ± 0.12 eV
Gd2Te3 + 2 Sm = Gd + GdTe + 2 SmTe   -2.52 ± 0.3 eV
CaCl2 + CoCl2: no products of lower energy found
IrI3 + TlI: no products of lower energy found
3 TcO2 + 4 Al = 3 Tc + 2 Al2O3   -20.98 ± 0.3 eV
3 CdTe + 2 Ho = 3 Cd + Ho2Te3   -5.05 ± 0.3 eV